Crystal structures (computed, ±1.2 kcal/mol per atom)

### Sr20Co7Fe3Mo10O60
Space group P1 (No. 1), 100 atoms in the conventional cell
Cell: a = 9.596 Å, b = 11.051 Å, c = 12.533 Å, α = 102.73 °, β = 98.01 °, γ = 106.72 °
Sr: neighbours 12 O at 2.58–3.02 Å
Fe: neighbours 6 O at 1.99–2.03 Å
Co: neighbours 6 O at 2.04–2.07 Å
Mo: neighbours 6 O at 1.89–1.96 Å
O: neighbours 1 Mo at 1.89–1.96 Å, 0 to 1 Fe at 1.99–2.03 Å, 4 Sr at 2.58–3.02 Å, 0 to 1 Co at 2.04–2.07 Å
Volume 1212.0 Å³ per formula unit, formation energy -5884 kcal/mol

### TbMn6Ge6
Space group P6/mmm (No. 191), 13 atoms in the conventional cell
Cell: a = 5.184 Å, c = 8.135 Å
Tb ×1 at 0.0000 0.0000 0.0000; neighbours 8 Ge at 2.81–2.99 Å, 12 Mn at 3.30 Å
Mn ×6 at 0.5000 0.0000 0.2511; neighbours 6 Ge at 2.52–2.70 Å, 4 Mn at 2.59 Å, 2 Tb at 3.30 Å
Ge ×2 at 0.0000 0.0000 0.6542; neighbours 1 Ge at 2.51 Å, 6 Mn at 2.70 Å, 1 Tb at 2.81 Å
Ge ×2 at 0.3333 0.6667 0.0000; neighbours 6 Mn at 2.53 Å, 3 Tb at 2.99 Å
Ge ×2 at 0.3333 0.6667 0.5000; neighbours 6 Mn at 2.52 Å
Volume 189.4 Å³ per formula unit, formation energy -102 kcal/mol
Same arrangement of atoms: ZrCo6Ge6, MgMn6Ge6, HoMn6Ge6, LiCo6Ge6